Mixtures of solids and their lowest-energy products at 0 K (computed)

Sc2S3 + OsS2: no products of lower energy found
PrCl3 + Ce = Pr + CeCl3   -0.18 ± 0.1 eV
SbCl3 + Lu = Sb + LuCl3   -5.83 ± 0.1 eV